## Relaxed crystal structures (computed, from a machine-learned potential, ±5 kJ/mol per atom)

### KPdN
Space group Pnma (No. 62), 12 atoms in the conventional cell
Cell: a = 10.414 Å, b = 3.668 Å, c = 6.331 Å
K ×4 at 0.6596 0.2500 0.0855
Pd ×4 at 0.5541 0.2500 0.6155
N ×4 at 0.9188 0.2500 0.2043
Volume 60.5 Å³ per formula unit, formation energy 113 kJ/mol

### K3ReN3
Space group P-3 (No. 147), 14 atoms in the conventional cell
Cell: a = 7.917 Å, c = 5.963 Å
K ×6 at 0.8954 0.6355 0.2226
Re ×2 at 0.6667 0.3333 0.6967
N ×6 at 0.8709 0.5676 0.7604
Volume 161.8 Å³ per formula unit, formation energy -14 kJ/mol

### K15Re7N19
Space group P-1 (No. 2), 82 atoms in the conventional cell
Cell: a = 6.623 Å, b = 12.345 Å, c = 19.137 Å, α = 91.43 °, β = 94.20 °, γ = 99.31 °
K ×2 at 0.5158 0.6246 0.4406
K ×2 at 0.6170 0.1398 0.6477
K ×2 at 0.7188 0.0196 0.1958
K ×2 at 0.9359 0.0393 0.3902
K ×2 at 0.7935 0.7643 0.2805
K ×2 at 0.8680 0.1781 0.8366
K ×2 at 0.8631 0.9051 0.8976
K ×2 at 0.7162 0.0783 0.0116
K ×2 at 0.6001 0.8905 0.5366
K ×2 at 0.6259 0.4642 0.2837
K ×2 at 0.9608 0.3340 0.0145
K ×2 at 0.8955 0.6559 0.7875
K ×2 at 0.7536 0.2642 0.3715
K ×2 at 0.5987 0.3821 0.8422
K ×1 at 0.0000 0.5000 0.5000
K ×1 at 0.5000 0.5000 0.0000
Re ×2 at 0.5788 0.2693 0.1303
Re ×2 at 0.8541 0.4027 0.6878
Re ×2 at 0.7454 0.6542 0.6094
Re ×2 at 0.9885 0.7811 0.4527
Re ×2 at 0.8683 0.5478 0.1350
Re ×2 at 0.6733 0.8918 0.7247
Re ×2 at 0.6805 0.7946 0.0535
N ×2 at 0.8047 0.2117 0.1278
N ×2 at 0.9351 0.3233 0.6099
N ×2 at 0.5437 0.0646 0.3183
N ×2 at 0.5825 0.7880 0.8015
N ×2 at 0.6547 0.4292 0.1382
N ×2 at 0.5108 0.3994 0.4189
N ×2 at 0.8019 0.1105 0.5242
N ×2 at 0.8979 0.7053 0.5330
N ×2 at 0.9106 0.8923 0.0481
N ×2 at 0.7714 0.8307 0.4131
N ×2 at 0.7585 0.7718 0.6725
N ×2 at 0.9293 0.4804 0.9123
N ×2 at 0.5679 0.7481 0.9608
N ×2 at 0.7578 0.6710 0.0977
N ×2 at 0.8824 0.0011 0.7472
N ×2 at 0.9710 0.5873 0.2307
N ×2 at 0.8877 0.5486 0.6494
N ×2 at 0.5966 0.3563 0.7042
N ×2 at 0.4940 0.8484 0.1009
Volume 769.4 Å³ per formula unit, formation energy -805 kJ/mol

### KReN2
Space group Pbcm (No. 57), 32 atoms in the conventional cell
Cell: a = 7.556 Å, b = 6.138 Å, c = 12.185 Å
K ×4 at 0.1419 0.2500 0.5000
K ×4 at 0.4035 0.0475 0.2500
Re ×4 at 0.3612 0.7500 0.5000
Re ×4 at 0.1034 0.6164 0.2500
N ×4 at 0.0949 0.3068 0.2500
N ×8 at 0.2232 0.7002 0.1246
N ×4 at 0.5000 0.0000 0.0000
Volume 70.6 Å³ per formula unit, formation energy -6 kJ/mol

### KRuN
Space group R3m (No. 160), 9 atoms in the conventional cell
Cell: a = 3.257 Å, c = 16.482 Å
K ×3 at 0.0000 0.0000 0.7961
Ru ×3 at 0.6667 0.3333 0.6343
N ×3 at 0.3333 0.6667 0.6609
Volume 50.5 Å³ per formula unit, formation energy 89 kJ/mol

### K2NSe2
Space group P-1 (No. 2), 10 atoms in the conventional cell
Cell: a = 5.908 Å, b = 5.946 Å, c = 9.222 Å, α = 74.44 °, β = 79.44 °, γ = 70.81 °
K ×2 at 0.2513 0.2398 0.8636
K ×2 at 0.5970 0.6834 0.6509
Se ×2 at 0.3146 0.6624 0.9925
Se ×2 at 0.8971 0.1063 0.6093
N ×2 at 0.5888 0.1889 0.6214
Volume 146.6 Å³ per formula unit, formation energy -150 kJ/mol

---

## Relaxed crystal structures (±0.05 eV/atom)

KSnN
Space group P6_3mc (No. 186), 6 atoms in the conventional cell
Cell: a = 3.396 Å, c = 12.021 Å
K ×2 at 0.6667 0.3333 0.7498; neighbours 3 N at 2.74 Å
Sn ×2 at 0.0000 0.0000 0.5044; neighbours 3 N at 2.22 Å
N ×2 at 0.3333 0.6667 0.5905; neighbours 3 Sn at 2.22 Å, 3 K at 2.74 Å
Volume 60.0 Å³ per formula unit, formation energy -0.099 eV/atom
Same arrangement of atoms: NaPdN, RbSnN

KSnN3
Space group C2/m (No. 12), 20 atoms in the conventional cell
Cell: a = 6.012 Å, b = 10.487 Å, c = 6.769 Å, β = 90.04 °
K ×4 at 0.0000 0.3345 0.5000; neighbours 6 N at 2.83 Å
Sn ×4 at 0.0000 0.3342 0.0000; neighbours 6 N at 2.17 Å
N ×4 at 0.9211 0.5000 0.1775; neighbours 2 Sn at 2.17 Å, 2 K at 2.83 Å
N ×8 at 0.7894 0.2112 0.1778; neighbours 2 Sn at 2.17 Å, 2 K at 2.83 Å
Volume 106.7 Å³ per formula unit, formation energy 1.432 eV/atom